# AcR3 in P6_3/mmc (No. 194): R = Cu, Ag and Au (computed, ±6 kJ/mol per atom)

| compound | a (Å) | c (Å) | volume per formula unit (Å³) | shortest distance from R (Å) | formation energy from the elements (kJ/mol) |
| --- | --- | --- | --- | --- | --- |
| AcCu3 | 6.572 | 4.291 | 80.2 | 2.48 | -31 |
| AcAg3 | 6.826 | 4.794 | 96.6 | 2.85 | -60 |
| AcAu3 | 6.744 | 4.700 | 92.6 | 2.89 | -223 |

# Relaxed crystal structure (±0.07 eV per atom)

### BaAc3
Space group P6_3/mmc (No. 194), 8 atoms in the conventional cell
Cell: a = 8.149 Å, c = 6.497 Å
Ba ×2 at 0.6667 0.3333 0.2500
Ac ×6 at 0.3257 0.1629 0.7500
Volume 186.8 Å³ per formula unit, formation energy 0.33 eV per formula unit

# Mixtures of solids and their lowest-energy products at 0 K

AcBr3 + IrBr3: no products of lower energy found
4 GeS + 2 FeS → 2 Ge + GeS2 + Fe2GeS4   -52 ± 40 kJ/mol
Tl2O3 + La2O3: no products of lower energy found
GeO2 + Bi: no products of lower energy found
SmBr3 + RuBr3: no products of lower energy found
2 WCl4 + 2 Ti → W + 2 TiCl3 + WCl2   -755 ± 20 kJ/mol
Au2O3 + 2 TcO2 → 2 Au + Tc2O7   -132 ± 20 kJ/mol
LiBr + CrBr3: no products of lower energy found

AcBr3 + Ir: no products of lower energy found
NdCl3 + HfCl4: no products of lower energy found
RhCl3 + PbCl2: no products of lower energy found
NiTe + Y2Te3: no products of lower energy found
CoCl2 + Pd: no products of lower energy found
Sb2O3 + Tc: no products of lower energy found
AuCl3 + Bi → Au + BiCl3   -64 ± 2 kcal/mol
12 PaBr5 + 20 Tm → 7 Pa + 5 PaBr4 + 20 TmBr2   -1276 ± 18 kcal/mol

AcBr3 + NaBr: no products of lower energy found
MgF2 + TaF5: no products of lower energy found
2 SiO2 + Pr2O3 ⟶ Pr2Si2O7   -151 ± 18 kJ/mol
3 FeF2 + MoF6 ⟶ 3 FeF3 + MoF3   -147 ± 11 kJ/mol
RbBr + Cr: no products of lower energy found
AlCl3 + Nd ⟶ Al + NdCl3   -327 ± 10 kJ/mol
LuN + 3 Al ⟶ LuAl2 + AlN   -80 ± 40 kJ/mol
Yb2O3 + UO3: no products of lower energy found

AcBr3 + Th: no products of lower energy found

SnCl4 + Ru: no products of lower energy found